Relaxed crystal structures (computed, ±0.7 kcal/mol per atom)

Dy3GeO8
Space group P-1 (No. 2), 24 atoms in the conventional cell
Cell: a = 5.295 Å, b = 6.061 Å, c = 10.217 Å, α = 86.61 °, β = 87.82 °, γ = 74.78 °
Dy ×2 at 0.7739 0.6945 0.7608
Dy ×2 at 0.6883 0.2061 0.9491
Dy ×2 at 0.3184 0.7946 0.4679
Ge ×2 at 0.1817 0.0254 0.7554
O ×2 at 0.9809 0.3079 0.7736
O ×2 at 0.6790 0.5637 0.9751
O ×2 at 0.2854 0.4347 0.4487
O ×2 at 0.0026 0.0896 0.3683
O ×2 at 0.0121 0.8776 0.8804
O ×2 at 0.5572 0.0192 0.3688
O ×2 at 0.4484 0.9820 0.8703
O ×2 at 0.5519 0.4091 0.7252
Volume 157.9 Å³ per formula unit, formation energy -755 kcal/mol

GaMo4SiS8
Space group R3m (No. 160), 42 atoms in the conventional cell
Cell: a = 7.382 Å, c = 18.119 Å
Ga ×3 at 0.3333 0.6667 0.6674
Si ×3 at 0.3333 0.6667 0.9169
Mo ×3 at 0.6667 0.3333 0.7390
Mo ×9 at 0.5408 0.4592 0.8646
S ×9 at 0.6369 0.8184 0.9543
S ×3 at 0.3333 0.6667 0.8034
S ×9 at 0.8353 0.6705 0.7911
S ×3 at 0.6667 0.3333 0.9595
Volume 285.1 Å³ per formula unit, formation energy -143 kcal/mol

CsPrMo2O8
Space group Pccm (No. 49), 24 atoms in the conventional cell
Cell: a = 5.116 Å, b = 9.442 Å, c = 8.188 Å
Cs ×2 at 0.0000 0.5000 0.7500
Pr ×2 at 0.0000 0.0000 0.2500
Mo ×4 at 0.5209 0.2011 0.5000
O ×4 at 0.2589 0.9327 0.0000
O ×8 at 0.2670 0.8038 0.6716
O ×4 at 0.3741 0.6357 0.0000
Volume 197.8 Å³ per formula unit, formation energy -707 kcal/mol

BaGeO4
Space group P-1 (No. 2), 24 atoms in the conventional cell
Cell: a = 7.196 Å, b = 7.292 Å, c = 7.322 Å, α = 72.69 °, β = 89.91 °, γ = 86.78 °
Ba ×2 at 0.3368 0.3910 0.7390
Ba ×2 at 0.1484 0.9045 0.2590
Ge ×2 at 0.3361 0.9033 0.7401
Ge ×2 at 0.1762 0.4081 0.2524
O ×2 at 0.0796 0.2106 0.4225
O ×2 at 0.2146 0.7596 0.6335
O ×2 at 0.3134 0.5347 0.3560
O ×2 at 0.0186 0.5787 0.1029
O ×2 at 0.4839 0.0755 0.6071
O ×2 at 0.3142 0.2654 0.1251
O ×2 at 0.2095 0.0156 0.8786
O ×2 at 0.4876 0.6965 0.8877
Volume 91.5 Å³ per formula unit, formation energy -260 kcal/mol

Sc5IrCl9
Space group I4_1/a (No. 88), 240 atoms in the conventional cell, origin choice 2
Cell: a = 11.514 Å, c = 40.985 Å
Sc ×16 at 0.0474 0.9225 0.5942
Sc ×16 at 0.8193 0.3079 0.5875
Sc ×16 at 0.7698 0.0097 0.5957
Sc ×16 at 0.9533 0.1070 0.5373
Sc ×16 at 0.5498 0.9003 0.5326
Ir ×16 at 0.9607 0.1273 0.5994
Cl ×16 at 0.0637 0.8793 0.6562
Cl ×16 at 0.8492 0.2976 0.5233
Cl ×16 at 0.0537 0.9123 0.5307
Cl ×16 at 0.2647 0.9783 0.5929
Cl ×16 at 0.5671 0.8999 0.5909
Cl ×16 at 0.7488 0.0021 0.5327
Cl ×16 at 0.8616 0.8037 0.5920
Cl ×16 at 0.4446 0.0874 0.5287
Cl ×16 at 0.6375 0.7040 0.5296
Volume 339.6 Å³ per formula unit, formation energy -744 kcal/mol
Same arrangement of atoms: Sc5OsCl9, Tb5IrBr9, Tb5RhBr9, Sc5RuCl9

NaIO4
Space group I4_1/a (No. 88), 24 atoms in the conventional cell, origin choice 2
Cell: a = 5.294 Å, c = 11.774 Å
Na ×4 at 0.0000 0.7500 0.3750
I ×4 at 0.5000 0.2500 0.3750
O ×16 at 0.2637 0.0983 0.4570
Volume 82.5 Å³ per formula unit, formation energy -104 kcal/mol
Same arrangement of atoms: HoCrO4, SrZnF4, BaMoO4, HfGeO4

Mn2ZnTe4
Space group Fd-3m (No. 227), 56 atoms in the conventional cell, origin choice 2
Cell: a = 11.473 Å
Mn ×16 at 0.0000 0.2500 0.2500
Zn ×8 at 0.6250 0.6250 0.6250
Te ×32 at 0.7572 0.4928 0.4928
Volume 188.8 Å³ per formula unit, formation energy -70 kcal/mol
Same arrangement of atoms: Mg2GeO4, MgTb2S4, CoCr2S4, CuCr2Se4

Fe4OF7
Space group Pc (No. 7), 24 atoms in the conventional cell
Cell: a = 5.665 Å, b = 9.373 Å, c = 5.670 Å, β = 111.10 °
Fe ×2 at 0.9870 0.6333 0.9966
Fe ×2 at 0.9997 0.1230 0.0018
Fe ×2 at 0.5079 0.3684 0.0304
Fe ×2 at 0.5068 0.8680 0.9846
O ×2 at 0.6396 0.2783 0.3298
F ×2 at 0.8396 0.4741 0.1314
F ×2 at 0.8526 0.9728 0.1522
F ×2 at 0.6506 0.7681 0.3475
F ×2 at 0.3480 0.0176 0.1398
F ×2 at 0.3579 0.5294 0.1702
F ×2 at 0.1470 0.2243 0.3482
F ×2 at 0.1634 0.7189 0.3675
Volume 140.4 Å³ per formula unit, formation energy -646 kcal/mol

* * *

Relaxed crystal structures (±0.05 eV per atom)

### DyCuGe
Space group P-3m1 (No. 164), 6 atoms in the conventional cell
Cell: a = 4.301 Å, c = 7.241 Å
Dy ×2; neighbours 6 Cu at 2.99–3.06 Å, 6 Ge at 3.00–3.25 Å, 8 Dy at 3.46–4.30 Å
Cu ×2; neighbours 3 Cu at 2.49 Å, 6 Dy at 2.99–3.06 Å
Ge ×2; neighbours 3 Ge at 2.52 Å, 6 Dy at 3.00–3.25 Å
Volume 58.0 Å³ per formula unit, formation energy -1.19 eV per formula unit
Same arrangement of atoms: ErCuGe, TbCuGe, LaAgSn, YCuGe

### DyCu2Ge2
Space group I4/mmm (No. 139), 10 atoms in the conventional cell
Cell: a = 4.014 Å, c = 10.236 Å
Dy ×2; neighbours 8 Ge at 3.09 Å, 8 Cu at 3.25 Å, 4 Dy at 4.01 Å
Cu ×4; neighbours 4 Ge at 2.41 Å, 4 Cu at 2.84 Å, 4 Dy at 3.25 Å
Ge ×4; neighbours 4 Cu at 2.41 Å, 1 Ge at 2.43 Å, 4 Dy at 3.09 Å
Volume 82.4 Å³ per formula unit, formation energy -2.95 eV per formula unit
Same arrangement of atoms: SmAg2Si2, SrAg2Sn2, ErPd2Si2, NdMn2Si2

### DyCuGe
Space group P6_3mc (No. 186), 6 atoms in the conventional cell
Cell: a = 4.227 Å, c = 7.190 Å
Dy ×2; neighbours 6 Cu at 2.91–3.16 Å, 6 Ge at 2.94–3.13 Å, 8 Dy at 3.59–4.23 Å
Cu ×2; neighbours 3 Ge at 2.47 Å, 6 Dy at 2.91–3.16 Å
Ge ×2; neighbours 3 Cu at 2.47 Å, 6 Dy at 2.94–3.13 Å
Volume 55.6 Å³ per formula unit, formation energy -2.36 eV per formula unit
Same arrangement of atoms: LaPdSb, LaZnGa, GdCuGe, TbCuGe

* * *

Relaxed crystal structures (±0.03 eV per atom)

### Dy2GeO5
Space group C2/c (No. 15), 64 atoms in the conventional cell
Cell: a = 14.837 Å, b = 6.832 Å, c = 10.477 Å, β = 121.89 °
Dy ×8 at 0.4641 0.2569 0.0344
Dy ×8 at 0.3620 0.6268 0.1630
Ge ×8 at 0.1843 0.5936 0.3082
O ×8 at 0.7039 0.0747 0.9452
O ×8 at 0.5843 0.9960 0.6340
O ×8 at 0.3030 0.6536 0.3240
O ×8 at 0.4835 0.4043 0.6032
O ×8 at 0.3832 0.7041 0.6764
Volume 112.7 Å³ per formula unit, formation energy -26.06 eV per formula unit

### Dy2Ge2O5
Space group C2 (No. 5), 18 atoms in the conventional cell
Cell: a = 5.669 Å, b = 5.312 Å, c = 9.076 Å, β = 102.16 °
Dy ×4 at 0.4741 0.4994 0.2501
Ge ×2 at 0.0000 0.5031 0.0000
Ge ×2 at 0.0000 0.5530 0.5000
O ×4 at 0.1606 0.7351 0.1287
O ×4 at 0.8405 0.2732 0.8695
O ×2 at 0.0000 0.9197 0.5000
Volume 133.6 Å³ per formula unit, formation energy -20.91 eV per formula unit

* * *

Relaxed crystal structures (±0.05 eV/atom)

Dy2MnGe4
Space group Amm2 (No. 38), 14 atoms in the conventional cell
Cell: a = 4.127 Å, b = 4.218 Å, c = 15.547 Å
Dy ×2; neighbours 10 Ge at 2.97–3.10 Å, 1 Mn at 3.16 Å, 6 Dy at 3.81–4.22 Å
Dy ×2; neighbours 10 Ge at 3.09–3.36 Å, 4 Mn at 3.27 Å, 6 Dy at 3.81–4.22 Å
Mn ×2; neighbours 5 Ge at 2.30–2.35 Å, 5 Dy at 3.16–3.27 Å
Ge ×2; neighbours 1 Mn at 2.35 Å, 2 Ge at 2.66 Å, 6 Dy at 3.09 Å
Ge ×2; neighbours 2 Ge at 2.66 Å, 6 Dy at 3.01–3.36 Å
Ge ×2; neighbours 2 Mn at 2.35 Å, 4 Dy at 2.99–3.20 Å
Ge ×2; neighbours 2 Mn at 2.30 Å, 4 Dy at 2.97–3.23 Å
Volume 135.3 Å³ per formula unit, formation energy -0.613 eV/atom

Dy2Nb3Ge4
Space group Pnma (No. 62), 36 atoms in the conventional cell
Cell: a = 6.958 Å, b = 13.456 Å, c = 7.122 Å
Dy ×8; neighbours 7 Ge at 2.84–3.05 Å, 7 Nb at 3.35–3.81 Å, 4 Dy at 3.54–4.19 Å
Nb ×4; neighbours 6 Ge at 2.72–2.83 Å, 4 Nb at 3.03–3.06 Å, 4 Dy at 3.38–3.41 Å
Nb ×8; neighbours 6 Ge at 2.62–2.77 Å, 5 Nb at 3.03–3.66 Å, 5 Dy at 3.35–3.81 Å
Ge ×4; neighbours 1 Ge at 2.61 Å, 4 Nb at 2.73–2.83 Å, 4 Dy at 2.85–2.98 Å
Ge ×4; neighbours 1 Ge at 2.61 Å, 6 Nb at 2.62–2.76 Å, 2 Dy at 2.98 Å
Ge ×8; neighbours 4 Nb at 2.63–2.81 Å, 1 Ge at 2.72 Å, 4 Dy at 2.84–3.05 Å
Volume 166.7 Å³ per formula unit, formation energy -0.845 eV/atom

DyNiGe
Space group Pnma (No. 62), 12 atoms in the conventional cell
Cell: a = 6.870 Å, b = 4.220 Å, c = 7.208 Å
Dy ×4; neighbours 6 Ni at 2.89–3.16 Å, 6 Ge at 2.94–3.05 Å, 8 Dy at 3.49–4.73 Å
Ni ×4; neighbours 4 Ge at 2.44–2.67 Å, 6 Dy at 2.89–3.16 Å
Ge ×4; neighbours 4 Ni at 2.44–2.67 Å, 6 Dy at 2.94–3.05 Å
Volume 52.2 Å³ per formula unit, formation energy -0.883 eV/atom

Dy3Ni11Ge4
Space group P6_3/mmc (No. 194), 36 atoms in the conventional cell
Cell: a = 8.257 Å, c = 8.521 Å
Dy ×6; neighbours 5 Ge at 2.81–3.06 Å, 10 Ni at 2.89–2.99 Å, 2 Dy at 3.39 Å
Ni ×12; neighbours 6 Ni at 2.56–2.76 Å, 3 Ge at 2.59–2.60 Å, 3 Dy at 2.89–2.99 Å
Ni ×6; neighbours 2 Ge at 2.33 Å, 8 Ni at 2.51–2.56 Å, 2 Dy at 2.89 Å
Ni ×4; neighbours 3 Ge at 2.38 Å, 6 Ni at 2.52–2.63 Å, 3 Dy at 2.94 Å
Ge ×6; neighbours 8 Ni at 2.33–2.59 Å, 4 Dy at 3.06 Å
Ge ×2; neighbours 6 Ni at 2.60 Å, 3 Dy at 2.81 Å
Volume 251.5 Å³ per formula unit, formation energy -0.482 eV/atom
Same arrangement of atoms: Ca3Mg4Zn11, Dy3Cu11Si4, Ho3Cu11Si4, Lu3Cu11Si4

Dy2Ge2O7
Space group Fd-3m (No. 227), 88 atoms in the conventional cell
Cell: a = 9.884 Å
Dy ×16; neighbours 8 O at 2.14–2.45 Å
Ge ×16; neighbours 6 O at 1.90 Å
O ×8; neighbours 4 Dy at 2.14 Å
O ×48; neighbours 2 Ge at 1.90 Å, 2 Dy at 2.45 Å
Volume 120.7 Å³ per formula unit, formation energy -2.965 eV/atom
Same arrangement of atoms: Y2Ti2O7, Dy2Mn2O7, Er2Ru2O7, Tb2Ru2O7

Dy2Ge2O7
Space group P4_12_12 (No. 92), 44 atoms in the conventional cell
Cell: a = 6.805 Å, c = 12.383 Å
Dy ×8; neighbours 7 O at 2.21–2.56 Å
Ge ×8; neighbours 4 O at 1.73–1.77 Å
O ×8; neighbours 1 Ge at 1.73 Å, 2 Dy at 2.21–2.38 Å
O ×8; neighbours 1 Ge at 1.77 Å, 3 Dy at 2.29–2.56 Å
O ×8; neighbours 1 Ge at 1.73 Å, 2 Dy at 2.25–2.28 Å
O ×4; neighbours 2 Ge at 1.76 Å
Volume 143.4 Å³ per formula unit, formation energy -2.959 eV/atom
Same arrangement of atoms: Tb2Ge2O7, Ho2Ge2O7, Tm2Ge2O7, Er2Ge2O7

* * *

Isostructural DyQGe, Q = Co, Rh and Ir, Pnma (No. 62) (±5 kJ/mol per atom)

compound	a (Å)	b (Å)	c (Å)	Q–Ge distance (Å)	formation energy from the elements (kJ/mol)
DyCoGe	6.893	4.208	7.142	2.45	-217
DyRhGe	6.890	4.271	7.454	2.52	-302
DyIrGe	6.835	4.251	7.541	2.53	-290

* * *

Relaxed crystal structures (±0.05 eV/atom)

DyFeGe2O7
Space group C2/m (No. 12), 44 atoms in the conventional cell
Cell: a = 10.750 Å, b = 8.426 Å, c = 6.718 Å, β = 118.20 °
Dy ×4 at 0.5000 0.2845 0.5000; neighbours 8 O at 2.22–2.97 Å
Fe ×4 at 0.0000 0.3042 0.0000; neighbours 6 O at 1.97–2.11 Å
Ge ×4 at 0.2784 0.5000 0.9851; neighbours 4 O at 1.75–1.78 Å
Ge ×4 at 0.2019 0.5000 0.4341; neighbours 4 O at 1.71–1.80 Å
O ×4 at 0.1821 0.5000 0.6854; neighbours 2 Ge at 1.78–1.80 Å, 2 Dy at 2.97 Å
O ×8 at 0.8875 0.1659 0.0968; neighbours 1 Ge at 1.75 Å, 1 Fe at 2.00 Å, 1 Dy at 2.42 Å
O ×8 at 0.3855 0.1789 0.6701; neighbours 1 Ge at 1.74 Å, 1 Fe at 1.97 Å, 1 Dy at 2.22 Å
O ×4 at 0.3715 0.5000 0.4735; neighbours 1 Ge at 1.71 Å, 2 Dy at 2.24 Å
O ×4 at 0.1307 0.5000 0.0321; neighbours 1 Ge at 1.76 Å, 2 Fe at 2.11 Å
Volume 134.1 Å³ per formula unit, formation energy −2.402 eV/atom

Mg6WSi
Space group Amm2 (No. 38), 16 atoms in the conventional cell
Cell: a = 4.797 Å, b = 5.990 Å, c = 10.484 Å
Mg ×4 at 0.0000 0.7600 0.4164; neighbours 1 Si at 2.75 Å, 8 Mg at 2.88–3.11 Å, 2 W at 2.99 Å
Mg ×2 at 0.0000 0.5000 0.1712; neighbours 10 Mg at 2.92–3.03 Å, 2 Si at 3.00 Å
Mg ×4 at 0.5000 0.2478 0.0781; neighbours 2 W at 2.90–3.13 Å, 8 Mg at 2.94–3.05 Å, 2 Si at 3.07 Å
Mg ×2 at 0.5000 0.5000 0.3306; neighbours 10 Mg at 2.92–3.05 Å, 2 W at 3.00 Å
Si ×2 at 0.0000 0.0000 0.1931; neighbours 2 W at 2.72 Å, 8 Mg at 2.75–3.07 Å
W ×2 at 0.5000 0.0000 0.3163; neighbours 2 Si at 2.72 Å, 10 Mg at 2.90–3.13 Å
Volume 150.6 Å³ per formula unit, formation energy 0.271 eV/atom

Li3Fe2C2P2O14
Space group P1 (No. 1), 23 atoms in the conventional cell
Cell: a = 5.018 Å, b = 6.360 Å, c = 8.203 Å, α = 89.63 °, β = 85.05 °, γ = 89.12 °
Li ×1 at 0.1749 0.2634 0.8857; neighbours 4 O at 1.95–2.04 Å
Li ×1 at 0.2494 0.9268 0.2861; neighbours 5 O at 1.89–2.45 Å
Li ×1 at 0.7934 0.7452 0.0901; neighbours 4 O at 1.90–2.14 Å
Fe ×1 at 0.2121 0.7528 0.6746; neighbours 6 O at 1.92–2.11 Å
Fe ×1 at 0.7948 0.2529 0.3305; neighbours 6 O at 1.83–2.10 Å
P ×1 at 0.2684 0.2459 0.5775; neighbours 4 O at 1.51–1.55 Å
P ×1 at 0.7399 0.7530 0.4167; neighbours 4 O at 1.50–1.56 Å
C ×1 at 0.3346 0.7629 0.9563; neighbours 3 O at 1.26–1.31 Å
C ×1 at 0.6572 0.2474 0.0538; neighbours 3 O at 1.22–1.33 Å
O ×1 at 0.0840 0.7533 0.9260; neighbours 1 C at 1.31 Å, 1 Li at 1.90 Å, 1 Fe at 2.11 Å
O ×1 at 0.5534 0.2524 0.9254; neighbours 1 C at 1.22 Å, 1 Li at 1.95 Å
O ×1 at 0.5025 0.7456 0.8303; neighbours 1 C at 1.28 Å, 1 Fe at 2.02 Å
O ×1 at 0.1969 0.0651 0.6942; neighbours 1 P at 1.52 Å, 1 Fe at 1.99 Å, 1 Li at 2.01 Å
O ×1 at 0.2054 0.4417 0.6781; neighbours 1 P at 1.51 Å, 1 Fe at 1.98 Å, 1 Li at 2.04 Å
O ×1 at 0.8874 0.7489 0.5680; neighbours 1 P at 1.50 Å, 1 Fe at 1.92 Å
O ×1 at 0.5699 0.2364 0.5185; neighbours 1 P at 1.55 Å, 1 Fe at 1.83 Å
O ×1 at 0.4375 0.7822 0.4609; neighbours 1 P at 1.54 Å, 1 Li at 2.00 Å, 1 Fe at 2.01 Å
O ×1 at 0.1204 0.2318 0.4211; neighbours 1 P at 1.54 Å, 1 Fe at 1.86 Å, 1 Li at 2.30 Å
O ×1 at 0.7964 0.5583 0.3071; neighbours 1 P at 1.54 Å, 1 Fe at 1.95 Å, 1 Li at 2.14 Å
O ×1 at 0.8419 0.9322 0.2979; neighbours 1 P at 1.56 Å, 2 Li at 2.04–2.12 Å, 1 Fe at 2.07 Å
O ×1 at 0.5095 0.2354 0.1961; neighbours 1 C at 1.33 Å, 1 Fe at 1.89 Å, 1 Li at 2.45 Å
O ×1 at 0.4074 0.7887 0.0982; neighbours 1 C at 1.26 Å, 2 Li at 1.89–1.95 Å
O ×1 at 0.9079 0.2558 0.0782; neighbours 1 C at 1.29 Å, 1 Li at 1.98 Å, 1 Fe at 2.10 Å
Volume 260.8 Å³ per formula unit, formation energy −2.003 eV/atom

TlNO3
Space group P3_1 (No. 144), 45 atoms in the conventional cell
Cell: a = 10.274 Å, c = 7.255 Å
Tl ×3 at 0.7889 0.5514 0.9923; neighbours 7 O at 2.84–3.12 Å
Tl ×3 at 0.1132 0.5554 0.2988; neighbours 7 O at 2.84–3.06 Å
Tl ×3 at 0.0871 0.2166 0.9414; neighbours 8 O at 2.86–3.03 Å
N ×3 at 0.4670 0.8705 0.4353; neighbours 3 O at 1.24–1.27 Å
N ×3 at 0.4593 0.2210 0.8520; neighbours 3 O at 1.24–1.26 Å
N ×3 at 0.0982 0.8927 0.0845; neighbours 3 O at 1.24–1.26 Å
O ×3 at 0.8987 0.5988 0.5474; neighbours 1 N at 1.24 Å, 2 Tl at 2.93–3.05 Å
O ×3 at 0.0184 0.2512 0.3830; neighbours 1 N at 1.24 Å, 1 Tl at 2.84 Å
O ×3 at 0.7481 0.9409 0.8875; neighbours 1 N at 1.25 Å, 2 Tl at 2.96 Å
O ×3 at 0.7113 0.5737 0.3806; neighbours 1 N at 1.25 Å, 2 Tl at 2.86–2.97 Å
O ×3 at 0.0928 0.6412 0.9092; neighbours 1 N at 1.25 Å, 2 Tl at 2.84–3.00 Å
O ×3 at 0.1114 0.1092 0.3135; neighbours 1 N at 1.26 Å, 4 Tl at 2.97–3.03 Å
O ×3 at 0.3069 0.5378 0.9984; neighbours 1 N at 1.27 Å, 3 Tl at 2.95–3.02 Å
O ×3 at 0.3915 0.9300 0.3954; neighbours 1 N at 1.24 Å, 2 Tl at 2.95–3.03 Å
O ×3 at 0.7756 0.3309 0.2973; neighbours 1 N at 1.26 Å, 4 Tl at 2.87–3.12 Å
Volume 73.7 Å³ per formula unit, formation energy −0.519 eV/atom